# Relaxed crystal structures (computed, ±0.03 eV per atom)

### W2Se3S
Space group P3m1 (No. 156), 12 atoms in the conventional cell
Cell: a = 3.244 Å, c = 34.366 Å
W ×1 at 0.3333 0.6667 0.0988; neighbours 6 Se at 2.52 Å
W ×1 at 0.3333 0.6667 0.4659; neighbours 6 Se at 2.52 Å
W ×1 at 0.6667 0.3333 0.2828; neighbours 6 S at 2.42 Å
W ×1 at 0.6667 0.3333 0.6554; neighbours 6 Se at 2.52 Å
Se ×1 at 0.3333 0.6667 0.7044; neighbours 3 W at 2.52 Å
Se ×1 at 0.6667 0.3333 0.0498; neighbours 3 W at 2.52 Å
Se ×1 at 0.6667 0.3333 0.4170; neighbours 3 W at 2.52 Å
Se ×1 at 0.6667 0.3333 0.1478; neighbours 3 W at 2.52 Å
Se ×1 at 0.6667 0.3333 0.5149; neighbours 3 W at 2.52 Å
Se ×1 at 0.3333 0.6667 0.6064; neighbours 3 W at 2.52 Å
S ×1 at 0.3333 0.6667 0.3276; neighbours 3 W at 2.42 Å
S ×1 at 0.3333 0.6667 0.2380; neighbours 3 W at 2.42 Å
Volume 156.6 Å³ per formula unit, formation energy -4.03 eV per formula unit

### W2Se3S
Space group P3m1 (No. 156), 12 atoms in the conventional cell
Cell: a = 3.244 Å, c = 34.803 Å
W ×1 at 0.3333 0.6667 0.0990; neighbours 6 S at 2.42 Å
W ×1 at 0.3333 0.6667 0.4680; neighbours 6 Se at 2.52 Å
W ×1 at 0.6667 0.3333 0.2805; neighbours 6 Se at 2.52 Å
W ×1 at 0.6667 0.3333 0.6555; neighbours 6 Se at 2.52 Å
Se ×1 at 0.3333 0.6667 0.3288; neighbours 3 W at 2.52 Å
Se ×1 at 0.3333 0.6667 0.7039; neighbours 3 W at 2.52 Å
Se ×1 at 0.6667 0.3333 0.4196; neighbours 3 W at 2.52 Å
Se ×1 at 0.6667 0.3333 0.5163; neighbours 3 W at 2.52 Å
Se ×1 at 0.3333 0.6667 0.2321; neighbours 3 W at 2.52 Å
Se ×1 at 0.3333 0.6667 0.6071; neighbours 3 W at 2.52 Å
S ×1 at 0.6667 0.3333 0.0548; neighbours 3 W at 2.42 Å
S ×1 at 0.6667 0.3333 0.1432; neighbours 3 W at 2.42 Å
Volume 158.6 Å³ per formula unit, formation energy -4.03 eV per formula unit

### W3Se2S4
Space group P3m1 (No. 156), 9 atoms in the conventional cell
Cell: a = 3.191 Å, c = 27.420 Å
W ×1 at 0.3333 0.6667 0.1205; neighbours 6 S at 2.41 Å
W ×1 at 0.3333 0.6667 0.5761; neighbours 6 Se at 2.51 Å
W ×1 at 0.6667 0.3333 0.3444; neighbours 6 S at 2.41 Å
Se ×1 at 0.6667 0.3333 0.5140; neighbours 3 W at 2.51 Å
Se ×1 at 0.6667 0.3333 0.6382; neighbours 3 W at 2.51 Å
S ×1 at 0.3333 0.6667 0.4011; neighbours 3 W at 2.41 Å
S ×1 at 0.6667 0.3333 0.0637; neighbours 3 W at 2.41 Å
S ×1 at 0.6667 0.3333 0.1772; neighbours 3 W at 2.41 Å
S ×1 at 0.3333 0.6667 0.2876; neighbours 3 W at 2.41 Å
Volume 241.7 Å³ per formula unit, formation energy -6.95 eV per formula unit

### Zn5SeS4
Space group I-4m2 (No. 119), 20 atoms in the conventional cell
Cell: a = 3.852 Å, c = 27.227 Å
Zn ×4 at 0.0000 0.5000 0.5540; neighbours 2 S at 2.34 Å, 2 Se at 2.42 Å
Zn ×4 at 0.0000 0.5000 0.3479; neighbours 4 S at 2.34 Å
Zn ×2 at 0.5000 0.0000 0.2500; neighbours 4 S at 2.34 Å
Se ×2 at 0.5000 0.5000 0.5000; neighbours 4 Zn at 2.42 Å
S ×4 at 0.0000 0.0000 0.3970; neighbours 4 Zn at 2.34 Å
S ×4 at 0.5000 0.5000 0.2990; neighbours 4 Zn at 2.34 Å
Volume 202.0 Å³ per formula unit, formation energy -10.17 eV per formula unit
Same arrangement of atoms: Cd5TeS4

### Zn5Se4S
Space group R3m (No. 160), 30 atoms in the conventional cell
Cell: a = 3.958 Å, c = 48.492 Å
Zn ×3 at 0.0000 0.0000 0.0021; neighbours 1 S at 2.34 Å, 3 Se at 2.44 Å
Zn ×3 at 0.3333 0.6667 0.0646; neighbours 3 S at 2.39 Å, 1 Se at 2.45 Å
Zn ×3 at 0.6667 0.3333 0.1324; neighbours 4 Se at 2.43 Å
Zn ×3 at 0.0000 0.0000 0.2000; neighbours 4 Se at 2.43 Å
Zn ×3 at 0.3333 0.6667 0.2677; neighbours 4 Se at 2.43 Å
Se ×3 at 0.3333 0.6667 0.1151; neighbours 4 Zn at 2.43–2.45 Å
Se ×3 at 0.6667 0.3333 0.1828; neighbours 4 Zn at 2.43 Å
Se ×3 at 0.0000 0.0000 0.2504; neighbours 4 Zn at 2.43 Å
Se ×3 at 0.3333 0.6667 0.3181; neighbours 4 Zn at 2.44 Å
S ×3 at 0.0000 0.0000 0.0503; neighbours 4 Zn at 2.34–2.39 Å
Volume 219.3 Å³ per formula unit, formation energy -9.41 eV per formula unit
Same arrangement of atoms: Cd5Te4S, InGa4Sb5

### Zr2Se3S3
Space group Pm (No. 6), 8 atoms in the conventional cell
Cell: a = 5.300 Å, b = 3.684 Å, c = 9.246 Å, β = 97.79 °
Zr ×1 at 0.7131 0.5000 0.3396; neighbours 2 S at 2.60 Å, 6 Se at 2.72–2.82 Å
Zr ×1 at 0.2870 0.0000 0.6633; neighbours 4 S at 2.60 Å, 4 Se at 2.72–2.82 Å
Se ×1 at 0.4599 0.0000 0.1563; neighbours 1 S at 2.22 Å, 2 Zr at 2.73 Å
Se ×1 at 0.2370 0.5000 0.4446; neighbours 4 Zr at 2.72–2.82 Å
Se ×1 at 0.7624 0.0000 0.5587; neighbours 4 Zr at 2.72–2.82 Å
S ×1 at 0.1336 0.5000 0.8314; neighbours 1 S at 2.08 Å, 2 Zr at 2.61 Å
S ×1 at 0.8820 0.0000 0.1788; neighbours 1 Se at 2.22 Å, 2 Zr at 2.60 Å
S ×1 at 0.5250 0.5000 0.8273; neighbours 1 S at 2.08 Å, 2 Zr at 2.60 Å
Volume 178.8 Å³ per formula unit, formation energy -10.39 eV per formula unit

### SiS2
Space group P2_1/c (No. 14), 36 atoms in the conventional cell
Cell: a = 7.285 Å, b = 7.460 Å, c = 14.739 Å, β = 102.58 °
Si ×4 at 0.8655 0.8691 0.5008; neighbours 4 S at 2.13 Å
Si ×4 at 0.7029 0.6304 0.6657; neighbours 4 S at 2.13 Å
Si ×4 at 0.4422 0.3613 0.6643; neighbours 4 S at 2.13 Å
S ×4 at 0.0837 0.8838 0.4254; neighbours 2 Si at 2.13 Å
S ×4 at 0.5837 0.8724 0.4210; neighbours 2 Si at 2.13 Å
S ×4 at 0.9125 0.6329 0.5843; neighbours 2 Si at 2.13 Å
S ×4 at 0.7614 0.8637 0.7508; neighbours 2 Si at 2.13 Å
S ×4 at 0.4158 0.6132 0.5948; neighbours 2 Si at 2.13 Å
S ×4 at 0.7290 0.3791 0.7356; neighbours 2 Si at 2.13 Å
Volume 65.1 Å³ per formula unit, formation energy -2.34 eV per formula unit

### SiS
Space group Pmna (No. 53), 8 atoms in the conventional cell
Cell: a = 6.594 Å, b = 23.956 Å, c = 3.904 Å
Si ×4 at 0.2500 0.0274 0.2500; neighbours 2 S at 2.15 Å, 2 Si at 2.35 Å
S ×4 at 0.0000 0.0842 0.2961; neighbours 2 Si at 2.15 Å
Volume 154.2 Å³ per formula unit

# Relaxed crystal structures (±0.04 eV per atom)

Sr2SiS4
Space group P2_1/m (No. 11), 14 atoms in the conventional cell
Cell: a = 6.545 Å, b = 6.579 Å, c = 8.175 Å, β = 108.33 °
Sr ×2 at 0.2832 0.7500 0.4509; neighbours 9 S at 2.93–3.76 Å
Sr ×2 at 0.2232 0.7500 0.9286; neighbours 8 S at 3.00–3.41 Å
Si ×2 at 0.7196 0.7500 0.2964; neighbours 4 S at 2.11 Å
S ×2 at 0.8865 0.7500 0.5637; neighbours 1 Si at 2.11 Å, 5 Sr at 3.02–3.76 Å
S ×2 at 0.9154 0.7500 0.1332; neighbours 1 Si at 2.12 Å, 4 Sr at 2.93–3.41 Å
S ×4 at 0.5072 0.4999 0.2364; neighbours 1 Si at 2.11 Å, 4 Sr at 2.99–3.09 Å
Volume 167.1 Å³ per formula unit, formation energy -12.94 eV per formula unit

Tb4Si3S12
Space group P2_1/c (No. 14), 76 atoms in the conventional cell
Cell: a = 9.819 Å, b = 10.920 Å, c = 17.072 Å, β = 111.13 °
Tb ×4 at 0.9675 0.7402 0.7894; neighbours 7 S at 2.70–3.24 Å
Tb ×4 at 0.6006 0.1232 0.6315; neighbours 8 S at 2.77–3.28 Å
Tb ×4 at 0.1835 0.8483 0.5593; neighbours 8 S at 2.79–2.96 Å
Tb ×4 at 0.5145 0.5170 0.6255; neighbours 8 S at 2.76–3.09 Å
Si ×4 at 0.5249 0.7849 0.7334; neighbours 4 S at 2.09–2.15 Å
Si ×4 at 0.2402 0.6166 0.4396; neighbours 4 S at 2.06–2.13 Å
Si ×4 at 0.8965 0.9457 0.6172; neighbours 4 S at 2.08–2.14 Å
S ×4 at 0.4306 0.9587 0.6886; neighbours 1 Si at 2.13 Å, 3 Tb at 2.85–3.09 Å
S ×4 at 0.3157 0.4408 0.4726; neighbours 1 Si at 2.06 Å, 2 Tb at 2.76–2.80 Å
S ×4 at 0.9762 0.7675 0.6264; neighbours 1 Si at 2.08 Å, 2 Tb at 2.81–2.83 Å
S ×4 at 0.3109 0.0265 0.4772; neighbours 1 Si at 2.11 Å, 3 Tb at 2.84–3.28 Å
S ×4 at 0.8808 0.0201 0.7290; neighbours 1 Si at 2.13 Å, 3 Tb at 2.88–3.24 Å
S ×4 at 0.0515 0.0642 0.5936; neighbours 1 Si at 2.14 Å, 3 Tb at 2.83–2.95 Å
S ×4 at 0.0377 0.6523 0.4471; neighbours 1 Si at 2.07 Å, 2 Tb at 2.79–2.89 Å
S ×4 at 0.4019 0.7402 0.5138; neighbours 1 Si at 2.12 Å, 3 Tb at 2.79–3.05 Å
S ×4 at 0.3403 0.6642 0.6876; neighbours 1 Si at 2.15 Å, 3 Tb at 2.82–2.96 Å
S ×4 at 0.3877 0.2866 0.6352; neighbours 1 Si at 2.09 Å, 2 Tb at 2.77–2.84 Å
S ×4 at 0.7634 0.3467 0.6839; neighbours 1 Si at 2.13 Å, 3 Tb at 2.77–2.94 Å
S ×4 at 0.6850 0.7243 0.6879; neighbours 1 Si at 2.10 Å, 2 Tb at 2.70–2.79 Å
Volume 426.9 Å³ per formula unit, formation energy -31.33 eV per formula unit

Tb12Si5S28
Space group P1 (No. 1), 45 atoms in the conventional cell
Cell: a = 9.775 Å, b = 11.276 Å, c = 11.289 Å, α = 60.08 °, β = 64.37 °, γ = 64.33 °
Tb ×1 at 0.2345 0.9308 0.7018; neighbours 8 S at 2.76–2.96 Å
Tb ×1 at 0.2230 0.4642 0.1853; neighbours 8 S at 2.68–3.54 Å
Tb ×1 at 0.6499 0.6997 0.4247; neighbours 8 S at 2.68–3.50 Å
Tb ×1 at 0.6351 0.1842 0.9498; neighbours 8 S at 2.72–2.98 Å
Tb ×1 at 0.1286 0.7473 0.4724; neighbours 8 S at 2.70–3.48 Å
Tb ×1 at 0.1275 0.2348 0.0039; neighbours 8 S at 2.74–2.93 Å
Tb ×1 at 0.7756 0.0407 0.3066; neighbours 8 S at 2.67–3.03 Å
Tb ×1 at 0.7726 0.5694 0.7972; neighbours 8 S at 2.76–3.19 Å
Tb ×1 at 0.3665 0.3156 0.5471; neighbours 8 S at 2.76–3.19 Å
Tb ×1 at 0.3441 0.8084 0.0687; neighbours 8 S at 2.68–3.00 Å
Tb ×1 at 0.8635 0.2699 0.5027; neighbours 8 S at 2.76–3.17 Å
Tb ×1 at 0.8746 0.7597 0.0184; neighbours 8 S at 2.68–3.06 Å
Si ×1 at 0.3345 0.0866 0.2527; neighbours 4 S at 2.08–2.14 Å
Si ×1 at 0.3337 0.5802 0.7446; neighbours 4 S at 2.09–2.13 Å
Si ×1 at 0.6662 0.0042 0.6654; neighbours 4 S at 2.09–2.13 Å
Si ×1 at 0.6668 0.5035 0.1611; neighbours 4 S at 2.10–2.13 Å
Si ×1 at 0.0014 0.2307 0.7696; neighbours 6 S at 2.30–2.38 Å
S ×1 at 0.3331 0.9001 0.4353; neighbours 1 Si at 2.08 Å, 3 Tb at 2.89–2.95 Å
S ×1 at 0.3337 0.3975 0.9322; neighbours 1 Si at 2.09 Å, 3 Tb at 2.90–2.94 Å
S ×1 at 0.6730 0.3123 0.3410; neighbours 1 Si at 2.10 Å, 3 Tb at 2.89–2.95 Å
S ×1 at 0.6606 0.8250 0.8556; neighbours 1 Si at 2.09 Å, 3 Tb at 2.91–3.00 Å
S ×1 at 0.1083 0.2371 0.2544; neighbours 1 Si at 2.12 Å, 3 Tb at 2.76–2.86 Å
S ×1 at 0.1033 0.7240 0.7413; neighbours 1 Si at 2.13 Å, 3 Tb at 2.82–3.06 Å
S ×1 at 0.4726 0.2074 0.2231; neighbours 1 Si at 2.13 Å, 3 Tb at 2.84–3.00 Å
S ×1 at 0.4874 0.6901 0.7085; neighbours 1 Si at 2.13 Å, 3 Tb at 2.76–2.90 Å
S ×1 at 0.4118 0.0446 0.0653; neighbours 1 Si at 2.14 Å, 3 Tb at 2.72–2.99 Å
S ×1 at 0.4208 0.5429 0.5552; neighbours 1 Si at 2.12 Å, 3 Tb at 2.88–2.97 Å
S ×1 at 0.8941 0.0064 0.5205; neighbours 1 Si at 2.12 Å, 3 Tb at 2.76–2.96 Å
S ×1 at 0.8962 0.5048 0.0155; neighbours 1 Si at 2.13 Å, 3 Tb at 2.81–2.93 Å
S ×1 at 0.5194 0.0340 0.5524; neighbours 1 Si at 2.13 Å, 3 Tb at 2.81–2.96 Å
S ×1 at 0.5255 0.5361 0.0423; neighbours 1 Si at 2.12 Å, 3 Tb at 2.76–2.94 Å
S ×1 at 0.5812 0.1939 0.7045; neighbours 1 Si at 2.13 Å, 3 Tb at 2.78–2.98 Å
S ×1 at 0.5818 0.6909 0.2023; neighbours 1 Si at 2.12 Å, 3 Tb at 2.79–2.92 Å
S ×1 at 0.1409 0.2275 0.5460; neighbours 1 Si at 2.30 Å, 4 Tb at 2.76–3.54 Å
S ×1 at 0.1683 0.7388 0.9961; neighbours 4 Tb at 2.68–2.89 Å
S ×1 at 0.7377 0.9169 0.1780; neighbours 4 Tb at 2.67–2.93 Å
S ×1 at 0.7743 0.3865 0.7008; neighbours 1 Si at 2.32 Å, 4 Tb at 2.76–3.50 Å
S ×1 at 0.0909 0.9532 0.2161; neighbours 4 Tb at 2.68–2.93 Å
S ×1 at 0.0882 0.4138 0.7275; neighbours 1 Si at 2.32 Å, 4 Tb at 2.76–3.48 Å
S ×1 at 0.8371 0.7441 0.5130; neighbours 4 Tb at 2.70–2.94 Å
S ×1 at 0.8488 0.2392 0.9964; neighbours 1 Si at 2.37 Å, 4 Tb at 2.72–3.19 Å
S ×1 at 0.2345 0.0791 0.8386; neighbours 1 Si at 2.36 Å, 4 Tb at 2.77–3.19 Å
S ×1 at 0.2569 0.5672 0.3364; neighbours 4 Tb at 2.68–2.97 Å
S ×1 at 0.9156 0.0447 0.8039; neighbours 1 Si at 2.38 Å, 4 Tb at 2.76–3.17 Å
S ×1 at 0.9058 0.5344 0.3032; neighbours 4 Tb at 2.68–2.99 Å
Volume 934.0 Å³ per formula unit, formation energy -84.17 eV per formula unit

USiS
Space group P4/nmm (No. 129), 6 atoms in the conventional cell, origin choice 2
Cell: a = 3.750 Å, c = 8.284 Å
U ×2 at 0.2500 0.2500 0.2853; neighbours 5 S at 2.74–2.87 Å, 4 Si at 3.02 Å
Si ×2 at 0.2500 0.7500 0.0000; neighbours 4 Si at 2.65 Å, 4 U at 3.02 Å
S ×2 at 0.2500 0.2500 0.6318; neighbours 5 U at 2.74–2.87 Å
Volume 58.3 Å³ per formula unit, formation energy -3.69 eV per formula unit
Same arrangement of atoms: ZrSiS, ZrGeS, UGeS, UAsSe